Crystal structures (computed, ±0.05 eV/atom)

### Pr3Si
Space group P6_3/mmc (No. 194), 8 atoms in the conventional cell
Cell: a = 6.794 Å, c = 5.185 Å
Pr ×6 at 0.1803 0.3606 0.2500
Si ×2 at 0.3333 0.6667 0.7500
Volume 103.6 Å³ per formula unit, formation energy -0.336 eV/atom

---

### Lu4Rh7Ge6
Space group Im-3m (No. 229), 34 atoms in the conventional cell
Cell: a = 8.209 Å
Lu ×8 at 0.2500 0.7500 0.2500
Ge ×12 at 0.5000 0.5000 0.1820
Rh ×12 at 0.0000 0.5000 0.2500
Rh ×2 at 0.0000 0.0000 0.0000
Volume 276.6 Å³ per formula unit, formation energy -1.022 eV/atom

---

### Al4H12C15O31
Space group Im-3 (No. 204), 124 atoms in the conventional cell
Cell: a = 11.253 Å
Al ×8 at 0.7500 0.2500 0.7500
H ×24 at 0.0000 0.7866 0.3231
C ×24 at 0.5000 0.2362 0.7404
C ×6 at 0.5000 0.0000 0.0000
O ×48 at 0.5976 0.2082 0.6940
O ×12 at 0.5000 0.0000 0.8969
O ×2 at 0.5000 0.5000 0.5000
Volume 712.6 Å³ per formula unit, formation energy -1.400 eV/atom

---

### LaNi9Ge4
Space group I4/mcm (No. 140), 56 atoms in the conventional cell
Cell: a = 7.935 Å, c = 11.730 Å
La ×4 at 0.5000 0.5000 0.2500
Ni ×16 at 0.2044 0.0682 0.0000
Ni ×16 at 0.6242 0.1242 0.3186
Ni ×4 at 0.0000 0.5000 0.5000
Ge ×16 at 0.1735 0.6735 0.3784
Volume 184.6 Å³ per formula unit, formation energy -0.467 eV/atom

---

### Tm6V4Al43
Space group P6_3/mcm (No. 193), 106 atoms in the conventional cell
Cell: a = 10.880 Å, c = 17.530 Å
Tm ×12 at 0.0000 0.4701 0.0958
Al ×12 at 0.5963 0.4509 0.2500
Al ×12 at 0.0000 0.8436 0.6153
Al ×12 at 0.4941 0.2470 0.0000
Al ×6 at 0.0000 0.8535 0.2500
Al ×8 at 0.6667 0.3333 0.1262
Al ×12 at 0.0000 0.7464 0.0294
Al ×24 at 0.3933 0.2342 0.1637
V ×2 at 0.0000 0.0000 0.0000
V ×6 at 0.0000 0.2687 0.2500
Volume 898.5 Å³ per formula unit, formation energy -0.327 eV/atom

---

### AgMgAsO5
Space group P2_12_12_1 (No. 19), 32 atoms in the conventional cell
Cell: a = 5.662 Å, b = 7.924 Å, c = 9.109 Å
Mg ×4 at 0.5746 0.7972 0.6460
Ag ×4 at 0.7355 0.7495 0.0017
As ×4 at 0.9268 0.0806 0.8225
O ×4 at 0.9870 0.9287 0.9577
O ×4 at 0.7720 0.2215 0.9239
O ×4 at 0.1897 0.1439 0.7665
O ×4 at 0.7710 0.0048 0.6855
O ×4 at 0.4844 0.8463 0.8746
Volume 102.2 Å³ per formula unit, formation energy -1.347 eV/atom